Crystal structures (computed, machine-learned potential, ±0.05 eV/atom)

### La3Hf
Space group P6_3/mmc (No. 194), 8 atoms in the conventional cell
Cell: a = 7.255 Å, c = 5.758 Å
La ×6 at 0.3489 0.1745 0.7500; neighbours 12 La at 3.46–5.00 Å, 4 Hf at 3.50–3.63 Å
Hf ×2 at 0.6667 0.3333 0.2500; neighbours 12 La at 3.50–3.63 Å
Volume 131.2 Å³ per formula unit, formation energy 0.209 eV/atom
Same arrangement of atoms: MgLa3, Pm3Cd

---

### RbPrTiNbO6F
Space group Pm (No. 6), 11 atoms in the conventional cell
Cell: a = 3.858 Å, b = 3.810 Å, c = 10.977 Å, β = 90.23 °
Rb ×1 at 0.5008 0.5000 0.5114; neighbours 8 O at 3.05–3.16 Å
Pr ×1 at 0.4432 0.5000 0.0003; neighbours 10 O at 2.47–2.98 Å, 2 F at 2.70 Å
Ti ×1 at 0.0024 0.0000 0.7923; neighbours 4 O at 1.68–2.24 Å, 2 F at 1.95–1.98 Å
Nb ×1 at 0.9950 0.0000 0.2060; neighbours 6 O at 1.76–2.31 Å
O ×1 at 0.0039 0.0000 0.6392; neighbours 1 Ti at 1.68 Å, 4 Rb at 3.05 Å
O ×1 at 0.0064 0.0000 0.3667; neighbours 1 Nb at 1.76 Å, 4 Rb at 3.12–3.16 Å
O ×1 at 0.0095 0.5000 0.8331; neighbours 2 Ti at 1.96 Å, 2 Pr at 2.48–2.86 Å
O ×1 at 0.9945 0.5000 0.1631; neighbours 2 Nb at 1.96 Å, 2 Pr at 2.49–2.77 Å
O ×1 at 0.5000 0.0000 0.1642; neighbours 2 Nb at 1.96–2.00 Å, 2 Pr at 2.63 Å
O ×1 at 0.0378 0.0000 0.9964; neighbours 1 Ti at 2.24 Å, 1 Nb at 2.31 Å, 4 Pr at 2.47–2.98 Å
F ×1 at 0.5066 0.0000 0.8273; neighbours 2 Ti at 1.95–1.98 Å, 2 Pr at 2.70 Å
Volume 161.4 Å³ per formula unit, formation energy −3.168 eV/atom